## Relaxed crystal structures (computed, machine-learned potential, ±0.05 eV per atom)

BaSrGdBiO6
Space group P-1 (No. 2), 20 atoms in the conventional cell
Cell: a = 6.007 Å, b = 6.026 Å, c = 8.498 Å, α = 89.80 °, β = 89.76 °, γ = 89.79 °
Ba ×2 at 0.0055 0.0230 0.7503; neighbours 12 O at 2.69–3.63 Å
Sr ×2 at 0.4935 0.5309 0.7487; neighbours 8 O at 2.55–3.10 Å
Gd ×1 at 0.5000 0.0000 0.0000; neighbours 6 O at 2.25–2.27 Å
Gd ×1 at 0.0000 0.5000 0.5000; neighbours 6 O at 2.24–2.28 Å
Bi ×1 at 0.0000 0.5000 0.0000; neighbours 6 O at 2.08 Å
Bi ×1 at 0.5000 0.0000 0.5000; neighbours 6 O at 2.08–2.10 Å
O ×2 at 0.7908 0.2290 0.0318; neighbours 1 Bi at 2.08 Å, 1 Gd at 2.25 Å, 2 Ba at 2.69–2.98 Å, 1 Sr at 2.91 Å
O ×2 at 0.6989 0.7207 0.4537; neighbours 1 Bi at 2.10 Å, 1 Gd at 2.28 Å, 2 Sr at 2.58–3.01 Å, 2 Ba at 2.92–3.63 Å
O ×2 at 0.7264 0.7052 0.0487; neighbours 1 Bi at 2.09 Å, 1 Gd at 2.27 Å, 2 Sr at 2.59–3.10 Å, 2 Ba at 2.87–3.59 Å
O ×2 at 0.7731 0.2079 0.4717; neighbours 1 Bi at 2.08 Å, 1 Gd at 2.24 Å, 2 Ba at 2.69–2.97 Å, 1 Sr at 2.92 Å
O ×2 at 0.5628 0.9601 0.7396; neighbours 1 Bi at 2.09 Å, 1 Gd at 2.26 Å, 1 Sr at 2.62 Å, 2 Ba at 2.69–3.37 Å
O ×2 at 0.9173 0.5037 0.7608; neighbours 1 Bi at 2.09 Å, 1 Gd at 2.27 Å, 1 Sr at 2.55 Å, 2 Ba at 2.94–3.18 Å
Volume 153.8 Å³ per formula unit, formation energy −26.76 eV per formula unit

BaSrGdBiO6
Space group P4_2 (No. 77), 40 atoms in the conventional cell
Cell: a = 8.506 Å, c = 8.507 Å
Ba ×2 at 0.0000 0.0000 0.9810; neighbours 12 O at 2.68–3.60 Å
Ba ×2 at 0.5000 0.5000 0.5160; neighbours 12 O at 2.73–3.60 Å
Sr ×2 at 0.0000 0.5000 0.4991; neighbours 8 O at 2.53–3.08 Å
Sr ×2 at 0.5000 0.0000 0.5344; neighbours 10 O at 2.55–3.38 Å
Gd ×4 at 0.2533 0.2468 0.2514; neighbours 6 O at 2.24–2.29 Å
Bi ×4 at 0.7508 0.7492 0.7501; neighbours 6 O at 2.08–2.11 Å
O ×4 at 0.2115 0.2877 0.9891; neighbours 1 Bi at 2.08 Å, 1 Gd at 2.29 Å, 1 Sr at 2.58 Å, 2 Ba at 3.04–3.06 Å
O ×4 at 0.7886 0.2889 0.0102; neighbours 1 Bi at 2.10 Å, 1 Gd at 2.24 Å, 1 Sr at 2.55 Å, 2 Ba at 3.04 Å
O ×4 at 0.9905 0.2898 0.2885; neighbours 1 Bi at 2.11 Å, 1 Gd at 2.29 Å, 2 Sr at 2.53–2.81 Å, 2 Ba at 2.96–3.60 Å
O ×4 at 0.0109 0.2100 0.7162; neighbours 1 Bi at 2.08 Å, 1 Gd at 2.24 Å, 2 Ba at 2.68–2.88 Å, 1 Sr at 3.08 Å
O ×4 at 0.5112 0.2176 0.2015; neighbours 1 Bi at 2.08 Å, 1 Gd at 2.25 Å, 2 Sr at 2.53–3.38 Å, 2 Ba at 2.88–3.60 Å
O ×4 at 0.4908 0.2845 0.7777; neighbours 1 Bi at 2.09 Å, 1 Gd at 2.26 Å, 2 Ba at 2.73–2.89 Å, 2 Sr at 3.07–3.18 Å
Volume 153.9 Å³ per formula unit, formation energy −26.79 eV per formula unit

Ba8Bi4H2O
Space group I4/mmm (No. 139), 30 atoms in the conventional cell
Cell: a = 5.197 Å, c = 37.958 Å
Ba ×4 at 0.5000 0.0000 0.0000; neighbours 2 O at 2.60 Å, 4 Bi at 3.64 Å, 8 Ba at 3.67–4.12 Å
Ba ×4 at 0.5000 0.5000 0.5842; neighbours 1 O at 3.20 Å, 5 Bi at 3.62–3.73 Å, 8 Ba at 4.12–4.66 Å
Ba ×4 at 0.0000 0.0000 0.6598; neighbours 1 H at 2.63 Å, 5 Bi at 3.51–3.75 Å, 12 Ba at 4.30–5.20 Å
Ba ×4 at 0.0000 0.5000 0.7500; neighbours 4 H at 2.72 Å, 12 Ba at 3.67–5.20 Å, 4 Bi at 3.72 Å
Bi ×4 at 0.0000 0.0000 0.5673; neighbours 9 Ba at 3.51–3.73 Å
Bi ×4 at 0.5000 0.5000 0.6797; neighbours 9 Ba at 3.62–3.75 Å
H ×4 at 0.0000 0.0000 0.7291; neighbours 5 Ba at 2.63–2.72 Å
O ×2 at 0.0000 0.0000 0.0000; neighbours 6 Ba at 2.60–3.20 Å
Volume 512.5 Å³ per formula unit, formation energy −19.84 eV per formula unit

LiBaBiHfO6
Space group F-43m (No. 216), 40 atoms in the conventional cell
Cell: a = 8.234 Å
Ba ×4 at 0.0000 0.5000 0.0000; neighbours 12 O at 2.91 Å
Li ×4 at 0.5000 0.5000 0.0000
Hf ×4 at 0.2500 0.2500 0.7500; neighbours 6 O at 2.06 Å
Bi ×4 at 0.2500 0.2500 0.2500; neighbours 6 O at 2.06 Å
O ×24 at 0.0001 0.2500 0.7500; neighbours 1 Hf at 2.06 Å, 1 Bi at 2.06 Å, 2 Ba at 2.91 Å
Volume 139.5 Å³ per formula unit, formation energy −24.02 eV per formula unit

BaHg2Bi
Space group R3m (No. 160), 12 atoms in the conventional cell
Cell: a = 4.996 Å, c = 17.476 Å
Ba ×3 at 0.0000 0.0000 0.8665; neighbours 10 Hg at 3.33–4.29 Å, 4 Bi at 3.51–3.82 Å, 6 Ba at 5.00 Å
Hg ×3 at 0.3333 0.6667 0.7715; neighbours 3 Hg at 3.05 Å, 4 Ba at 3.33–4.17 Å
Hg ×3 at 0.6667 0.3333 0.7145; neighbours 3 Hg at 3.05 Å, 3 Bi at 3.11 Å, 6 Ba at 3.92–4.29 Å
Bi ×3 at 0.0000 0.0000 0.6478; neighbours 3 Hg at 3.11 Å, 4 Ba at 3.51–3.82 Å
Volume 126.1 Å³ per formula unit, formation energy −2.13 eV per formula unit

BaHg2Bi
Space group Fm-3m (No. 225), 16 atoms in the conventional cell
Cell: a = 7.821 Å
Ba ×4 at 0.0000 0.0000 0.0000; neighbours 8 Hg at 3.39 Å, 6 Bi at 3.91 Å
Hg ×8 at 0.2500 0.2500 0.7500; neighbours 4 Bi at 3.39 Å, 4 Ba at 3.39 Å
Bi ×4 at 0.0000 0.5000 0.0000; neighbours 8 Hg at 3.39 Å, 6 Ba at 3.91 Å
Volume 119.6 Å³ per formula unit, formation energy −2.38 eV per formula unit
Same arrangement of atoms: Be2MnCo, LaErTl2, Mg2PrTm, DyHoHg2